## Crystal structures (computed, ±1.2 kcal/mol per atom)

Li2NiSiO4
Space group P1 (No. 1), 16 atoms in the conventional cell
Cell: a = 5.084 Å, b = 5.366 Å, c = 6.122 Å, α = 87.64 °, β = 89.73 °, γ = 86.97 °
Li ×1 at 0.1998 0.8315 0.7569; neighbours 4 O at 1.91–2.11 Å
Li ×1 at 0.6891 0.6876 0.5126; neighbours 4 O at 1.90–2.04 Å
Li ×1 at 0.3085 0.3160 0.9896; neighbours 4 O at 1.89–2.03 Å
Li ×1 at 0.8006 0.1657 0.2445; neighbours 4 O at 1.94–2.12 Å
Si ×1 at 0.1792 0.8266 0.2568; neighbours 4 O at 1.63 Å
Si ×1 at 0.8212 0.1740 0.7447; neighbours 4 O at 1.63 Å
Ni ×1 at 0.6921 0.6634 0.0085; neighbours 4 O at 1.93–1.98 Å
Ni ×1 at 0.3124 0.3331 0.4805; neighbours 4 O at 1.93–1.97 Å
O ×1 at 0.7851 0.8730 0.7583; neighbours 1 Si at 1.63 Å, 2 Li at 1.92–2.11 Å, 1 Ni at 1.93 Å
O ×1 at 0.8597 0.8048 0.2544; neighbours 1 Si at 1.64 Å, 2 Li at 1.90–1.94 Å, 1 Ni at 1.93 Å
O ×1 at 0.3052 0.6869 0.0449; neighbours 1 Si at 1.64 Å, 2 Li at 1.96–2.03 Å, 1 Ni at 1.98 Å
O ×1 at 0.3045 0.7004 0.4822; neighbours 1 Si at 1.63 Å, 2 Li at 1.91–1.96 Å, 1 Ni at 1.97 Å
O ×1 at 0.6908 0.3045 0.9580; neighbours 1 Si at 1.63 Å, 2 Li at 1.95 Å, 1 Ni at 1.96 Å
O ×1 at 0.6965 0.3073 0.5213; neighbours 1 Si at 1.63 Å, 2 Li at 1.95–2.04 Å, 1 Ni at 1.97 Å
O ×1 at 0.1398 0.2024 0.7409; neighbours 1 Si at 1.64 Å, 2 Li at 1.89–2.00 Å, 1 Ni at 1.94 Å
O ×1 at 0.2182 0.1257 0.2458; neighbours 1 Si at 1.63 Å, 2 Li at 1.90–2.12 Å, 1 Ni at 1.93 Å
Volume 83.3 Å³ per formula unit, formation energy -443 kcal/mol

VP2NO8
Space group P2_1/c (No. 14), 48 atoms in the conventional cell
Cell: a = 5.135 Å, b = 8.617 Å, c = 14.152 Å, β = 92.40 °
V ×4 at 0.2125 0.4670 0.3277; neighbours 6 O at 1.72–2.04 Å
P ×4 at 0.2443 0.3726 0.5605; neighbours 3 O at 1.47 Å
P ×4 at 0.2961 0.7539 0.6713; neighbours 4 O at 1.46–1.64 Å
N ×4 at 0.4446 0.5912 0.9056; neighbours 1 O at 1.15 Å
O ×4 at 0.5024 0.5839 0.3953; neighbours 1 P at 1.47 Å, 1 V at 2.01 Å
O ×4 at 0.9826 0.6386 0.3789; neighbours 1 P at 1.48 Å, 1 V at 2.04 Å
O ×4 at 0.9443 0.3556 0.2956; neighbours 1 P at 1.64 Å, 1 V at 1.72 Å
O ×4 at 0.4652 0.3273 0.2816; neighbours 1 P at 1.54 Å, 1 V at 1.91 Å
O ×4 at 0.2875 0.7364 0.0679; neighbours 1 P at 1.46 Å
O ×4 at 0.2550 0.5917 0.2220; neighbours 1 P at 1.53 Å, 1 V at 1.86 Å
O ×4 at 0.2017 0.3709 0.4574; neighbours 1 P at 1.47 Å, 1 V at 2.02 Å
O ×4 at 0.6511 0.8777 0.4333; neighbours 1 N at 1.15 Å
Volume 156.4 Å³ per formula unit, formation energy -488 kcal/mol

Ni3Sn2
Space group Pnma (No. 62), 20 atoms in the conventional cell
Cell: a = 7.076 Å, b = 5.172 Å, c = 8.097 Å
Ni ×4 at 0.9081 0.2500 0.8727; neighbours 5 Sn at 2.48–2.59 Å, 6 Ni at 2.63–2.67 Å
Ni ×8 at 0.2351 0.4958 0.8752; neighbours 5 Ni at 2.54–2.67 Å, 6 Sn at 2.59–2.88 Å
Sn ×4 at 0.5597 0.2500 0.9051; neighbours 8 Ni at 2.48–2.88 Å, 2 Sn at 3.12 Å
Sn ×4 at 0.0968 0.2500 0.1413; neighbours 9 Ni at 2.55–2.69 Å
Volume 74.1 Å³ per formula unit, formation energy -39 kcal/mol